Reaction energies between solids at 0 K (calculated, machine-learned potential)

3 BaO + 2 YI3 -> 3 BaI2 + Y2O3
Formation energies (kcal/mol): BaO -132.1; YI3 -150.9; BaI2 -145.8; Y2O3 -459.8.
ΔE = 3×(-145.8) + 1×(-459.8) − 3×(-132.1) − 2×(-150.9) ≈ -199 ± 5 kcal/mol

GaCl3 + GdBr3 -> GaBr3 + GdCl3
Formation energies (kcal/mol): GaCl3 -125; GdBr3 -194; GaBr3 -89; GdCl3 -243.
ΔE = 1×(-89) + 1×(-243) − 1×(-125) − 1×(-194) = -13 ± 1.3 kcal/mol

K3N + 3 AgCl -> 3 KCl + Ag3N
Formation energies (kcal/mol): K3N 44; AgCl -30; KCl -104; Ag3N 76.
ΔE = 3×(-104) + 1×(76) − 1×(44) − 3×(-30) = -190 ± 8 kcal/mol

* * *

Crystal structures (±0.03 eV/atom)

### Ba3Rh14O28
Space group P-1 (No. 2), 90 atoms in the conventional cell
Cell: a = 9.844 Å, b = 10.549 Å, c = 10.792 Å, α = 73.07 °, β = 81.21 °, γ = 77.00 °
Ba ×2 at 0.4239 0.6529 0.4236; neighbours 10 O at 2.76–2.97 Å
Ba ×2 at 0.8972 0.7062 0.8971; neighbours 12 O at 2.60–3.54 Å
Ba ×2 at 0.7314 0.0372 0.7318; neighbours 10 O at 2.70–3.12 Å
Rh ×2 at 0.8321 0.4903 0.6465; neighbours 6 O at 1.95–2.05 Å
Rh ×2 at 0.8155 0.5525 0.3154; neighbours 6 O at 1.92–2.03 Å
Rh ×2 at 0.7378 0.3657 0.9280; neighbours 6 O at 1.96–2.06 Å
Rh ×2 at 0.6107 0.5911 0.1195; neighbours 6 O at 1.91–2.06 Å
Rh ×2 at 0.8961 0.0212 0.4032; neighbours 6 O at 1.91–2.05 Å
Rh ×2 at 0.7523 0.3067 0.2620; neighbours 6 O at 1.91–2.07 Å
Rh ×2 at 0.8808 0.0802 0.0696; neighbours 6 O at 1.96–2.05 Å
Rh ×2 at 0.4043 0.3488 0.2157; neighbours 6 O at 1.96–2.06 Å
Rh ×2 at 0.6890 0.7771 0.5043; neighbours 6 O at 1.95–2.05 Å
Rh ×2 at 0.5462 0.0631 0.3599; neighbours 6 O at 1.96–2.05 Å
Rh ×2 at 0.5305 0.1237 0.0253; neighbours 6 O at 1.91–2.05 Å
Rh ×2 at 0.6726 0.8384 0.1712; neighbours 6 O at 1.92–2.04 Å
Rh ×2 at 0.9753 0.2046 0.7879; neighbours 6 O at 1.96–2.05 Å
Rh ×2 at 0.9595 0.2655 0.4565; neighbours 6 O at 1.92–2.04 Å
O ×2 at 0.7904 0.5410 0.8164; neighbours 3 Rh at 2.02 Å, 1 Ba at 2.62 Å
O ×2 at 0.9197 0.3797 0.2751; neighbours 3 Rh at 2.01 Å, 1 Ba at 2.60 Å
O ×2 at 0.8314 0.4282 0.4933; neighbours 3 Rh at 1.95–1.99 Å, 1 Ba at 2.77 Å
O ×2 at 0.7774 0.3116 0.7551; neighbours 3 Rh at 2.05–2.06 Å, 2 Ba at 2.86–3.11 Å
O ×2 at 0.6343 0.5979 0.6116; neighbours 3 Rh at 2.05 Å, 2 Ba at 2.97 Å
O ×2 at 0.9218 0.0263 0.8983; neighbours 3 Rh at 2.04 Å, 2 Ba at 2.75–3.44 Å
O ×2 at 0.7415 0.4291 0.0821; neighbours 3 Rh at 1.97–2.00 Å, 2 Ba at 3.54 Å
O ×2 at 0.8835 0.1452 0.2233; neighbours 3 Rh at 1.98–2.00 Å, 1 Ba at 2.88 Å
O ×2 at 0.6433 0.4805 0.3078; neighbours 3 Rh at 2.03–2.06 Å, 2 Ba at 2.88 Å
O ×2 at 0.7875 0.1936 0.4496; neighbours 3 Rh at 2.02–2.07 Å, 2 Ba at 2.78–3.04 Å
O ×2 at 0.5538 0.4750 0.8840; neighbours 3 Rh at 1.91–1.96 Å
O ×2 at 0.6963 0.1890 0.0268; neighbours 3 Rh at 1.91–1.96 Å
O ×2 at 0.8399 0.9033 0.1692; neighbours 3 Rh at 1.92–1.96 Å
O ×2 at 0.8732 0.6680 0.5484; neighbours 3 Rh at 1.92–1.96 Å
O ×2 at 0.5879 0.2395 0.2602; neighbours 3 Rh at 1.91–1.96 Å
O ×2 at 0.7301 0.9543 0.4053; neighbours 3 Rh at 1.91–1.96 Å
O ×2 at 0.4989 0.2332 0.8377; neighbours 3 Rh at 2.02–2.06 Å, 2 Ba at 2.79–3.04 Å
O ×2 at 0.5083 0.1155 0.5322; neighbours 3 Rh at 2.04 Å, 2 Ba at 2.86–3.12 Å
O ×2 at 0.6504 0.8286 0.6759; neighbours 3 Rh at 2.04 Å, 2 Ba at 2.75–3.44 Å
O ×2 at 0.6396 0.9480 0.9853; neighbours 3 Rh at 2.02–2.05 Å, 2 Ba at 2.70–3.41 Å
O ×2 at 0.7781 0.6636 0.1338; neighbours 3 Rh at 2.01 Å, 1 Ba at 2.60 Å
O ×2 at 0.3992 0.2868 0.0610; neighbours 3 Rh at 1.97–2.00 Å, 1 Ba at 2.87 Å
O ×2 at 0.5432 0.0022 0.2052; neighbours 3 Rh at 1.96–2.00 Å, 1 Ba at 2.78 Å
O ×2 at 0.6870 0.7161 0.3503; neighbours 3 Rh at 1.95–1.99 Å, 1 Ba at 2.76 Å
O ×2 at 0.9833 0.6181 0.3107; neighbours 3 Rh at 1.92–1.96 Å
O ×2 at 0.0668 0.0932 0.4116; neighbours 3 Rh at 2.02–2.05 Å, 2 Ba at 2.70–3.40 Å
O ×2 at 0.9752 0.1409 0.6346; neighbours 3 Rh at 1.96–1.99 Å, 1 Ba at 2.79 Å
O ×2 at 0.9325 0.2566 0.9575; neighbours 3 Rh at 2.02 Å, 1 Ba at 2.62 Å
Volume 520.0 Å³ per formula unit, formation energy −1.232 eV/atom

### BaRuO5
Space group R-3c (No. 167), 126 atoms in the conventional cell
Cell: a = 9.532 Å, c = 26.010 Å
Ba ×6 at 0.3333 0.6667 0.6667; neighbours 12 O at 2.73–2.90 Å
Ba ×12 at 0.3333 0.6667 0.8309; neighbours 9 O at 2.70–2.83 Å
Ru ×18 at 0.6878 0.0211 0.9167; neighbours 5 O at 1.77–1.80 Å
O ×18 at 0.5024 0.8357 0.9167; neighbours 1 Ru at 1.77 Å, 2 Ba at 2.75 Å
O ×36 at 0.7789 0.1086 0.8570; neighbours 1 Ru at 1.77 Å, 2 Ba at 2.83–2.90 Å
O ×36 at 0.7983 0.9131 0.9172; neighbours 1 Ru at 1.80 Å, 2 Ba at 2.70–2.73 Å
Volume 113.7 Å³ per formula unit, formation energy −1.311 eV/atom

### BaRuO3
Space group P6_3/mmc (No. 194), 20 atoms in the conventional cell
Cell: a = 5.712 Å, c = 9.430 Å
Ba ×2 at 0.3333 0.6667 0.2500; neighbours 12 O at 2.86–2.88 Å
Ba ×2 at 0.0000 0.0000 0.0000; neighbours 12 O at 2.86–2.94 Å
Ru ×4 at 0.3333 0.6667 0.8825; neighbours 6 O at 1.99 Å, 1 Ru at 2.50 Å
O ×6 at 0.8232 0.1768 0.2500; neighbours 2 Ru at 1.99 Å, 4 Ba at 2.86–2.94 Å
O ×6 at 0.5000 0.0000 0.0000; neighbours 2 Ru at 1.99 Å, 4 Ba at 2.86–2.88 Å
Volume 66.6 Å³ per formula unit, formation energy −2.001 eV/atom

### Ba5Ru2O10
Space group P6_3/mmc (No. 194), 34 atoms in the conventional cell
Cell: a = 5.914 Å, c = 17.841 Å
Ba ×4 at 0.6667 0.3333 0.9855; neighbours 9 O at 2.58–3.42 Å
Ba ×2 at 0.3333 0.6667 0.2500; neighbours 12 O at 2.96–3.00 Å
Ba ×4 at 0.0000 0.0000 0.8636; neighbours 10 O at 2.43–2.98 Å
Ru ×4 at 0.6667 0.3333 0.3269; neighbours 6 O at 1.89–2.04 Å, 1 Ru at 2.74 Å
O ×2 at 0.0000 0.0000 0.0000; neighbours 8 Ba at 2.43–3.42 Å
O ×12 at 0.5111 0.0221 0.3834; neighbours 1 Ru at 1.89 Å, 5 Ba at 2.58–3.00 Å
O ×6 at 0.3716 0.1858 0.2500; neighbours 2 Ru at 2.04 Å, 4 Ba at 2.78–2.96 Å
Volume 270.2 Å³ per formula unit, formation energy −2.311 eV/atom

### Ba4Ru3O10
Space group Cmce (No. 64), 68 atoms in the conventional cell
Cell: a = 5.751 Å, b = 13.176 Å, c = 13.029 Å
Ba ×8 at 0.0000 0.9649 0.3612; neighbours 10 O at 2.58–2.91 Å
Ba ×8 at 0.5000 0.7398 0.8866; neighbours 11 O at 2.71–3.44 Å
Ru ×4 at 0.5000 0.0000 0.5000; neighbours 6 O at 2.02 Å, 2 Ru at 2.54 Å
Ru ×8 at 0.5000 0.8759 0.6491; neighbours 6 O at 1.91–2.09 Å, 1 Ru at 2.54 Å
O ×8 at 0.5000 0.9654 0.3480; neighbours 2 Ru at 2.03–2.09 Å, 4 Ba at 2.73–2.88 Å
O ×16 at 0.7693 0.6106 0.4654; neighbours 2 Ru at 2.00–2.02 Å, 4 Ba at 2.71–2.91 Å
O ×8 at 0.0000 0.7694 0.3507; neighbours 1 Ru at 1.91 Å, 5 Ba at 2.58–3.44 Å
O ×8 at 0.7500 0.6212 0.2500; neighbours 2 Ru at 1.95 Å, 4 Ba at 2.90–2.93 Å
Volume 246.8 Å³ per formula unit, formation energy −2.128 eV/atom

### BaRuO3
Space group Pm-3m (No. 221), 5 atoms in the conventional cell
Cell: a = 3.989 Å
Ba ×1 at 0.0000 0.0000 0.0000; neighbours 12 O at 2.82 Å
Ru ×1 at 0.5000 0.5000 0.5000; neighbours 6 O at 1.99 Å
O ×3 at 0.5000 0.5000 0.0000; neighbours 2 Ru at 1.99 Å, 4 Ba at 2.82 Å
Volume 63.5 Å³ per formula unit, formation energy −1.952 eV/atom

* * *

BaO
Space group P4/nmm (No. 129), 4 atoms in the conventional cell, origin choice 2
Cell: a = 4.646 Å, c = 3.660 Å
Ba ×2 at 0.2500 0.2500 0.3054
O ×2 at 0.7500 0.2500 0.0000
Volume 39.5 Å³ per formula unit, formation energy -2.729 eV/atom

---

BaO6
Space group C2/c (No. 15), 28 atoms in the conventional cell
Cell: a = 9.839 Å, b = 5.775 Å, c = 7.917 Å, β = 93.03 °
Ba ×4 at 0.5000 0.7183 0.2500
O ×8 at 0.8363 0.9391 0.4587
O ×8 at 0.7883 0.8272 0.3322
O ×8 at 0.5427 0.0686 0.4593
Volume 112.3 Å³ per formula unit, formation energy -0.784 eV/atom

---

BaO10
Space group P1 (No. 1), 22 atoms in the conventional cell
Cell: a = 5.554 Å, b = 5.734 Å, c = 10.506 Å, α = 83.66 °, β = 80.34 °, γ = 86.78 °
Ba ×1 at 0.0764 0.9137 0.4454
Ba ×1 at 0.8890 0.9728 0.9992
O ×1 at 0.5261 0.5488 0.5387
O ×1 at 0.5490 0.3895 0.9431
O ×1 at 0.4995 0.5047 0.6549
O ×1 at 0.5235 0.5664 0.9973
O ×1 at 0.0775 0.4421 0.4132
O ×1 at 0.2460 0.5426 0.3246
O ×1 at 0.6465 0.9555 0.2792
O ×1 at 0.5235 0.1344 0.2991
O ×1 at 0.0631 0.3764 0.9055
O ×1 at 0.0577 0.6019 0.8867
O ×1 at 0.3927 0.9858 0.7791
O ×1 at 0.6147 0.9687 0.7731
O ×1 at 0.9801 0.5806 0.6949
O ×1 at 0.9847 0.3673 0.7112
O ×1 at 0.4070 0.0446 0.5804
O ×1 at 0.6434 0.0301 0.5590
O ×1 at 0.9954 0.5756 0.1882
O ×1 at 0.8343 0.4779 0.2671
O ×1 at 0.3190 0.9751 0.0824
O ×1 at 0.1511 0.0453 0.1778
Volume 163.8 Å³ per formula unit, formation energy -0.443 eV/atom

---

BaO
Space group Fm-3m (No. 225), 8 atoms in the conventional cell
Cell: a = 5.511 Å
Ba ×4 at 0.5000 0.5000 0.5000
O ×4 at 0.0000 0.0000 0.0000
Volume 41.8 Å³ per formula unit, formation energy -2.865 eV/atom

---

BaO3
Space group Pc (No. 7), 8 atoms in the conventional cell
Cell: a = 4.294 Å, b = 4.302 Å, c = 7.983 Å, β = 114.11 °
Ba ×2 at 0.5817 0.3065 0.9818
O ×2 at 0.3910 0.1908 0.6219
O ×2 at 0.0467 0.8507 0.9813
O ×2 at 0.9812 0.3864 0.3429
Volume 67.3 Å³ per formula unit, formation energy -1.548 eV/atom

---

BaO
Space group P1 (No. 1), 100 atoms in the conventional cell
Cell: a = 11.312 Å, b = 13.906 Å, c = 14.617 Å, α = 93.02 °, β = 99.01 °, γ = 90.01 °
Ba: neighbours 4 to 7 O at 2.42–3.63 Å
O: neighbours 4 to 7 Ba at 2.42–3.63 Å
Volume 45.4 Å³ per formula unit, formation energy -2.681 eV/atom

---

BaO2
Space group P2_1/c (No. 14), 24 atoms in the conventional cell
Cell: a = 7.298 Å, b = 7.982 Å, c = 8.997 Å, β = 120.13 °
Ba ×4 at 0.0767 0.1646 0.8568
Ba ×4 at 0.5721 0.0557 0.3367
O ×4 at 0.7673 0.9553 0.6521
O ×4 at 0.2405 0.8679 0.0348
O ×4 at 0.3041 0.8517 0.9192
O ×4 at 0.7399 0.7697 0.3191
Volume 56.7 Å³ per formula unit, formation energy -1.822 eV/atom

---

BaO6
Space group Cc (No. 9), 28 atoms in the conventional cell
Cell: a = 6.744 Å, b = 10.624 Å, c = 6.792 Å, β = 90.78 °
Ba ×4 at 0.5659 0.6611 0.7735
O ×4 at 0.1756 0.0724 0.1322
O ×4 at 0.7339 0.0549 0.3793
O ×4 at 0.3009 0.1641 0.0874
O ×4 at 0.5842 0.0040 0.3212
O ×4 at 0.3870 0.2048 0.5555
O ×4 at 0.7525 0.2084 0.0006
Volume 121.6 Å³ per formula unit, formation energy -0.802 eV/atom

* * *

Lowest-energy products of mixtures of solids, 0 K

BaO + Os: no products of lower energy found
RhBr3 + TbBr3: no products of lower energy found
As2Te3 + MoTe2: no products of lower energy found
EuSe + Pu: no products of lower energy found
CdI2 + AsI3: no products of lower energy found
PbO2 + 2 Cu -> Cu2PbO2   -30 ± 2 kcal/mol
3 SrO + 2 Ce -> 3 Sr + Ce2O3   -7 ± 4 kcal/mol
PtI4 + PrI3: no products of lower energy found

* * *

Reaction energies between solids at 0 K

2 BaO + PdO = Ba2PdO3
Formation energies (kcal/mol): BaO -132; PdO -27; Ba2PdO3 -313.
ΔE = 1×(-313) − 2×(-132) − 1×(-27) = -22 ± 2 kcal/mol

3 Cs2O + 5 Ta2O5 = 2 Cs3Ta5O14
Formation energies (kcal/mol): Cs2O -81.1; Ta2O5 -495.3; Cs3Ta5O14 -1511.2.
ΔE = 2×(-1511.2) − 3×(-81.1) − 5×(-495.3) ≈ -303 ± 15 kcal/mol

CaF2 + FeF2 = CaFeF4
Formation energies (kcal/mol): CaF2 -294.6; FeF2 -170.7; CaFeF4 -460.1.
ΔE = 1×(-460.1) − 1×(-294.6) − 1×(-170.7) ≈ 5 ± 1 kcal/mol

Sr3N2 + 4 Li3N = 3 Li4SrN2
Formation energies (kcal/mol): Sr3N2 -68.3; Li3N -40.1; Li4SrN2 -81.5.
ΔE = 3×(-81.5) − 1×(-68.3) − 4×(-40.1) ≈ -16 ± 17 kcal/mol

* * *

Lowest-energy products of mixtures of solids, 0 K

BaO + 2 H2O = BaH4O3
Formation energies (kcal/mol): BaO -132; H2O -77; BaH4O3 -312.
ΔE = 1×(-312) − 1×(-132) − 2×(-77) = -26 ± 6 kcal/mol

AlBr3 + Hg2Br2: no products of lower energy found

PrF3 + YbF3: no products of lower energy found